# Relaxed crystal structure (computed, machine-learned potential, ±3 kJ/mol per atom)

NaCoC4O4
Space group Pbcm (No. 57), 40 atoms in the conventional cell
Cell: a = 5.587 Å, b = 13.800 Å, c = 8.897 Å
Na ×4 at 0.8934 0.9278 0.7500
Co ×4 at 0.3216 0.6310 0.7500
C ×8 at 0.1387 0.8717 0.4118
C ×4 at 0.4816 0.7584 0.2500
C ×4 at 0.4440 0.4545 0.2500
O ×4 at 0.5927 0.8121 0.7500
O ×4 at 0.7200 0.0058 0.2500
O ×8 at 0.0164 0.6284 0.4830
Volume 171.5 Å³ per formula unit, formation energy -835 kJ/mol